## Crystal structures (computed, ±0.03 eV/atom)

### BaSr7CoFe7O20
Space group P1 (No. 1), 144 atoms in the conventional cell
Cell: a = 10.971 Å, b = 11.287 Å, c = 17.576 Å, α = 108.50 °, β = 108.09 °, γ = 90.10 °
Ba: neighbours 9 to 10 O at 2.60–3.63 Å
Sr: neighbours 9 O at 2.40–3.33 Å
Fe: neighbours 4 to 6 O at 1.81–2.51 Å
Co: neighbours 5 to 6 O at 1.85–2.53 Å
O: neighbours 0 to 2 Fe at 1.81–2.51 Å, 1 to 4 Sr at 2.40–3.33 Å, 0 to 2 Co at 1.85–2.53 Å, 0 to 3 Ba at 2.60–3.63 Å
Volume 487.5 Å³ per formula unit, formation energy -2.385 eV/atom

---

### CoFe2V3P6O24
Space group R3 (No. 146), 108 atoms in the conventional cell
Cell: a = 8.500 Å, c = 20.264 Å
V ×3 at 0.3333 0.6667 0.0220; neighbours 6 O at 1.83–1.96 Å
V ×3 at 0.3333 0.6667 0.8085; neighbours 6 O at 1.87–1.99 Å
V ×3 at 0.3333 0.6667 0.3110; neighbours 6 O at 1.85–2.01 Å
Fe ×3 at 0.3333 0.6667 0.6651; neighbours 6 O at 2.10–2.14 Å
Fe ×3 at 0.3333 0.6667 0.1649; neighbours 6 O at 2.16–2.18 Å
Co ×3 at 0.3333 0.6667 0.5254; neighbours 6 O at 1.97–2.11 Å
P ×9 at 0.6677 0.6282 0.0844; neighbours 4 O at 1.48–1.55 Å
P ×9 at 0.2898 0.2932 0.2502; neighbours 4 O at 1.51–1.55 Å
O ×9 at 0.5233 0.6668 0.3552; neighbours 1 P at 1.55 Å, 1 V at 1.85 Å
O ×9 at 0.8398 0.8177 0.0756; neighbours 1 P at 1.55 Å, 1 V at 1.99 Å, 1 Fe at 2.14 Å
O ×9 at 0.6627 0.5360 0.1468; neighbours 1 P at 1.48 Å, 1 Co at 1.97 Å
O ×9 at 0.5038 0.6611 0.0859; neighbours 1 P at 1.55 Å, 1 V at 1.96 Å, 1 Fe at 2.18 Å
O ×9 at 0.1908 0.1911 0.1874; neighbours 1 P at 1.53 Å, 1 V at 1.87 Å
O ×9 at 0.4704 0.3040 0.2621; neighbours 1 P at 1.51 Å, 1 Fe at 2.10 Å, 1 Co at 2.11 Å
O ×9 at 0.3132 0.4847 0.2430; neighbours 1 P at 1.55 Å, 1 V at 2.01 Å, 1 Fe at 2.16 Å
O ×9 at 0.3608 0.4954 0.9770; neighbours 1 P at 1.53 Å, 1 V at 1.83 Å
Volume 422.7 Å³ per formula unit, formation energy -2.333 eV/atom
Same arrangement of atoms: Ni2CrV3P6O24, Ni3Cr2TiP6O24, CoMn2V3P6O24, Li2TiSn3P6O24

---

### MgMn2B8O14
Space group C2/m (No. 12), 50 atoms in the conventional cell
Cell: a = 6.738 Å, b = 11.170 Å, c = 5.234 Å, β = 90.02 °
Mg ×2 at 0.5000 0.0000 0.0000; neighbours 4 O at 2.01 Å
Mn ×4 at 0.2107 0.0000 0.3001; neighbours 6 O at 2.12–2.48 Å
B ×8 at 0.7912 0.1217 0.2507; neighbours 4 O at 1.43–1.56 Å
B ×4 at 0.5000 0.2098 0.5000; neighbours 4 O at 1.41–1.61 Å
B ×4 at 0.5000 0.7780 0.0000; neighbours 4 O at 1.46–1.54 Å
O ×4 at 0.1221 0.0000 0.7545; neighbours 2 B at 1.48 Å, 2 Mn at 2.26–2.45 Å
O ×8 at 0.4727 0.7078 0.2497; neighbours 3 B at 1.54–1.61 Å
O ×8 at 0.6744 0.8550 0.0258; neighbours 2 B at 1.44–1.46 Å, 1 Mg at 2.01 Å, 1 Mn at 2.48 Å
O ×8 at 0.6764 0.8570 0.4752; neighbours 2 B at 1.41–1.43 Å, 1 Mn at 2.12 Å
Volume 196.9 Å³ per formula unit, formation energy -2.322 eV/atom

---

### K3Na5VMo7O24
Space group Cm (No. 8), 80 atoms in the conventional cell
Cell: a = 10.916 Å, b = 10.913 Å, c = 7.716 Å, β = 90.03 °
K ×4 at 0.5000 0.2480 0.7476; neighbours 12 O at 2.71–2.77 Å
K ×2 at 0.7476 0.0000 0.7475; neighbours 12 O at 2.73–2.78 Å
Na ×2 at 0.2582 0.0000 0.7410; neighbours 12 O at 2.61–2.83 Å
Na ×2 at 0.2576 0.0000 0.2571; neighbours 12 O at 2.62–2.81 Å
Na ×4 at 0.4997 0.2419 0.2576; neighbours 12 O at 2.61–2.82 Å
Na ×2 at 0.7417 0.0000 0.2575; neighbours 12 O at 2.62–2.83 Å
V ×2 at 0.4990 0.0000 0.4971; neighbours 6 O at 1.91–1.97 Å
Mo ×2 at 0.0005 0.0000 0.0015; neighbours 6 O at 1.91–1.94 Å
Mo ×2 at 0.0005 0.0000 0.4973; neighbours 6 O at 1.92–1.95 Å
Mo ×4 at 0.2499 0.2493 0.0016; neighbours 6 O at 1.91–1.94 Å
Mo ×4 at 0.2498 0.2494 0.4978; neighbours 6 O at 1.92–1.95 Å
Mo ×2 at 0.4993 0.0000 0.0013; neighbours 6 O at 1.91–1.94 Å
O ×4 at 0.1254 0.8759 0.0023; neighbours 2 Mo at 1.92 Å, 1 K at 2.77 Å, 3 Na at 2.79–2.83 Å
O ×4 at 0.1252 0.8764 0.4967; neighbours 2 Mo at 1.92–1.93 Å, 3 Na at 2.71–2.73 Å, 1 K at 2.75 Å
O ×4 at 0.3735 0.1247 0.0031; neighbours 2 Mo at 1.92–1.93 Å, 3 Na at 2.70–2.74 Å, 1 K at 2.76 Å
O ×4 at 0.3734 0.1243 0.4963; neighbours 1 Mo at 1.92 Å, 1 V at 1.93 Å, 3 Na at 2.62–2.64 Å, 1 K at 2.74 Å
O ×4 at 0.3754 0.6251 0.0034; neighbours 2 Mo at 1.93 Å, 2 K at 2.77 Å, 2 Na at 2.79 Å
O ×4 at 0.3758 0.6249 0.4953; neighbours 2 Mo at 1.93–1.94 Å, 2 Na at 2.70 Å, 2 K at 2.75 Å
O ×4 at 0.6251 0.8742 0.0042; neighbours 2 Mo at 1.93–1.94 Å, 2 Na at 2.70 Å, 2 K at 2.75 Å
O ×4 at 0.6253 0.8739 0.4945; neighbours 1 Mo at 1.92 Å, 1 V at 1.95 Å, 2 Na at 2.61 Å, 2 K at 2.73 Å
O ×2 at 0.0014 0.0000 0.7499; neighbours 2 Mo at 1.94 Å, 3 K at 2.75–2.77 Å, 1 Na at 2.80 Å
O ×2 at 0.0006 0.0000 0.2491; neighbours 2 Mo at 1.91 Å, 4 Na at 2.81–2.83 Å
O ×4 at 0.2499 0.2481 0.7506; neighbours 2 Mo at 1.94 Å, 1 Na at 2.71 Å, 3 K at 2.73–2.75 Å
O ×4 at 0.2500 0.2491 0.2486; neighbours 2 Mo at 1.91–1.92 Å, 4 Na at 2.72–2.74 Å
O ×2 at 0.4975 0.0000 0.7520; neighbours 1 Mo at 1.92 Å, 1 V at 1.97 Å, 1 Na at 2.61 Å, 3 K at 2.71–2.73 Å
O ×2 at 0.4992 0.0000 0.2494; neighbours 1 V at 1.91 Å, 1 Mo at 1.91 Å, 4 Na at 2.64 Å
Volume 459.6 Å³ per formula unit, formation energy -2.160 eV/atom